Crystal structures (calculated, ±0.05 eV/atom)

### ZnTiF6
Space group R-3 (No. 148), 24 atoms in the conventional cell
Cell: a = 5.131 Å, c = 13.469 Å
Ti ×3 at 0.0000 0.0000 0.0000; neighbours 6 F at 1.86 Å
Zn ×3 at 0.3333 0.6667 0.1667; neighbours 6 F at 2.01 Å
F ×18 at 0.6126 0.5981 0.2536; neighbours 1 Ti at 1.86 Å, 1 Zn at 2.01 Å
Volume 102.4 Å³ per formula unit, formation energy -3.212 eV/atom
Same arrangement of atoms: PdZrF6, ZnBiF6, CaTiF6, FeSnF6

### SnBi2Te4
Space group Cm (No. 8), 70 atoms in the conventional cell
Cell: a = 28.418 Å, b = 4.373 Å, c = 22.554 Å, β = 122.95 °
Sn ×2 at 0.7013 0.5000 0.4036; neighbours 6 Te at 3.06–3.14 Å
Sn ×2 at 0.6970 0.5000 0.6764; neighbours 6 Te at 2.98–3.31 Å
Sn ×2 at 0.7935 0.0000 0.5944; neighbours 6 Te at 3.07–3.16 Å
Sn ×2 at 0.8394 0.0000 0.9041; neighbours 6 Te at 2.98–3.30 Å
Sn ×2 at 0.5764 0.0000 0.9093; neighbours 6 Te at 3.05–3.15 Å
Bi ×2 at 0.4123 0.0000 0.0909; neighbours 6 Te at 3.02–3.31 Å
Bi ×2 at 0.1885 0.0000 0.1156; neighbours 6 Te at 3.06–3.17 Å
Bi ×2 at 0.5070 0.5000 0.2842; neighbours 6 Te at 3.07–3.24 Å
Bi ×2 at 0.3010 0.5000 0.3100; neighbours 6 Te at 2.94–3.45 Å
Bi ×2 at 0.1027 0.5000 0.1989; neighbours 6 Te at 3.01–3.25 Å
Bi ×2 at 0.5986 0.0000 0.4857; neighbours 6 Te at 3.03–3.34 Å
Bi ×2 at 0.3968 0.0000 0.5127; neighbours 6 Te at 3.03–3.33 Å
Bi ×2 at 0.4848 0.5000 0.7156; neighbours 6 Te at 3.08–3.17 Å
Bi ×2 at 0.7010 0.0000 0.8929; neighbours 6 Te at 3.03–3.18 Å
Bi ×2 at 0.8915 0.5000 0.7967; neighbours 6 Te at 3.08–3.21 Å
Te ×2 at 0.3236 0.5000 0.0296; neighbours 3 Bi at 3.04–3.16 Å, 1 Sn at 3.10 Å
Te ×2 at 0.0936 0.5000 0.0597; neighbours 3 Bi at 3.01–3.15 Å, 1 Sn at 3.15 Å
Te ×2 at 0.4166 0.0000 0.2279; neighbours 3 Bi at 3.02–3.07 Å
Te ×2 at 0.1982 0.0000 0.2622; neighbours 1 Sn at 3.14 Å, 5 Bi at 3.16–3.32 Å
Te ×2 at 0.5093 0.5000 0.1424; neighbours 5 Bi at 3.13–3.23 Å
Te ×2 at 0.5109 0.5000 0.4256; neighbours 3 Bi at 3.03–3.13 Å
Te ×2 at 0.2838 0.5000 0.1689; neighbours 3 Bi at 2.94–3.16 Å
Te ×2 at 0.2925 0.5000 0.4567; neighbours 3 Sn at 3.09 Å, 3 Bi at 3.33–3.45 Å
Te ×2 at 0.6070 0.0000 0.3459; neighbours 2 Sn at 3.14 Å, 4 Bi at 3.24–3.29 Å
Te ×2 at 0.6124 0.0000 0.6290; neighbours 2 Sn at 2.98 Å, 1 Bi at 3.04 Å
Te ×2 at 0.3900 0.0000 0.3716; neighbours 3 Bi at 3.05–3.08 Å
Te ×2 at 0.3886 0.0000 0.6524; neighbours 2 Sn at 3.15 Å, 4 Bi at 3.17–3.28 Å
Te ×2 at 0.7034 0.5000 0.5409; neighbours 4 Sn at 3.06–3.16 Å, 2 Bi at 3.34 Å
Te ×2 at 0.7359 0.5000 0.8314; neighbours 2 Bi at 3.03 Å, 3 Sn at 3.04–3.30 Å
Te ×2 at 0.4847 0.5000 0.5750; neighbours 3 Bi at 3.03–3.17 Å
Te ×2 at 0.4873 0.5000 0.8569; neighbours 2 Sn at 3.05 Å, 3 Bi at 3.15–3.17 Å
Te ×2 at 0.8007 0.0000 0.7393; neighbours 2 Bi at 3.08 Å, 4 Sn at 3.16–3.31 Å
Te ×2 at 0.5759 0.0000 0.7727; neighbours 1 Sn at 3.07 Å, 3 Bi at 3.08 Å
Te ×2 at 0.9240 0.5000 0.9528; neighbours 2 Sn at 2.98 Å, 2 Bi at 3.12–3.31 Å
Te ×2 at 0.6697 0.5000 0.9682; neighbours 3 Bi at 3.06–3.18 Å, 2 Sn at 3.12 Å
Volume 235.2 Å³ per formula unit, formation energy -0.177 eV/atom

### V3F10
Space group P1 (No. 1), 26 atoms in the conventional cell
Cell: a = 6.340 Å, b = 7.041 Å, c = 7.475 Å, α = 90.02 °, β = 90.99 °, γ = 90.17 °
V ×1 at 0.9965 0.0010 0.0045; neighbours 6 F at 1.79–1.87 Å
V ×1 at 0.5025 0.2709 0.4982; neighbours 7 F at 1.92–2.02 Å
V ×1 at 0.4927 0.2741 0.9955; neighbours 7 F at 1.93–2.13 Å
V ×1 at 0.5023 0.7263 0.4992; neighbours 7 F at 1.85–2.02 Å
V ×1 at 0.5037 0.7254 0.9985; neighbours 7 F at 1.94–2.13 Å
V ×1 at 0.0016 0.0012 0.5039; neighbours 6 F at 1.90–2.00 Å
F ×1 at 0.0760 0.0042 0.2470; neighbours 2 V at 1.87–1.99 Å
F ×1 at 0.9210 0.9944 0.7609; neighbours 2 V at 1.87–2.00 Å
F ×1 at 0.5043 0.9978 0.9549; neighbours 2 V at 1.95–1.97 Å
F ×1 at 0.2093 0.1911 0.5514; neighbours 2 V at 1.90–1.99 Å
F ×1 at 0.7963 0.1908 0.4532; neighbours 2 V at 1.90–1.98 Å
F ×1 at 0.1912 0.1888 0.9533; neighbours 2 V at 1.85–2.02 Å
F ×1 at 0.8069 0.1822 0.0490; neighbours 2 V at 1.79–2.13 Å
F ×1 at 0.5730 0.2958 0.7485; neighbours 2 V at 1.92 Å
F ×1 at 0.4343 0.2427 0.2468; neighbours 2 V at 1.93 Å
F ×1 at 0.3300 0.5101 0.5153; neighbours 2 V at 1.88–2.02 Å
F ×1 at 0.6658 0.5083 0.4515; neighbours 2 V at 1.89–2.00 Å
F ×1 at 0.3235 0.5053 0.9593; neighbours 2 V at 1.94–1.97 Å
F ×1 at 0.6634 0.4971 0.0578; neighbours 2 V at 1.95 Å
F ×1 at 0.4376 0.7529 0.2558; neighbours 2 V at 1.87–1.98 Å
F ×1 at 0.5705 0.7049 0.7416; neighbours 2 V at 1.86–1.98 Å
F ×1 at 0.2062 0.8098 0.5532; neighbours 2 V at 1.90–2.02 Å
F ×1 at 0.7969 0.8090 0.4515; neighbours 2 V at 1.91–1.99 Å
F ×1 at 0.1859 0.8172 0.9655; neighbours 2 V at 1.80–2.13 Å
F ×1 at 0.7998 0.8120 0.0556; neighbours 2 V at 1.86–2.01 Å
F ×1 at 0.5088 0.9867 0.5279; neighbours 2 V at 1.85–2.01 Å
Volume 166.8 Å³ per formula unit, formation energy -2.986 eV/atom

### RbScAsO4F
Space group Pna2_1 (No. 33), 64 atoms in the conventional cell
Cell: a = 13.624 Å, b = 6.771 Å, c = 11.221 Å
Rb ×4 at 0.8945 0.6980 0.5410; neighbours 7 O at 2.85–3.26 Å, 2 F at 2.89–3.25 Å
Rb ×4 at 0.6228 0.7729 0.7837; neighbours 6 O at 2.83–3.25 Å, 2 F at 2.87–3.16 Å
Sc ×4 at 0.6125 0.4949 0.4826; neighbours 4 O at 2.02–2.10 Å, 2 F at 2.08–2.10 Å
Sc ×4 at 0.7460 0.7513 0.2315; neighbours 2 F at 2.05–2.07 Å, 4 O at 2.06–2.12 Å
As ×4 at 0.8167 0.4975 0.9856; neighbours 4 O at 1.67 Å
As ×4 at 0.0015 0.1766 0.7336; neighbours 4 O at 1.67 Å
O ×4 at 0.7575 0.0327 0.6039; neighbours 1 As at 1.69 Å, 1 Sc at 2.06 Å, 2 Rb at 3.02–3.25 Å
O ×4 at 0.5976 0.8184 0.2131; neighbours 1 As at 1.67 Å, 1 Sc at 2.08 Å, 1 Rb at 3.22 Å
O ×4 at 0.6027 0.1856 0.7507; neighbours 1 As at 1.68 Å, 1 Sc at 2.12 Å, 2 Rb at 2.83–3.26 Å
O ×4 at 0.7421 0.4526 0.8694; neighbours 1 As at 1.68 Å, 1 Sc at 2.07 Å, 2 Rb at 2.88–3.18 Å
O ×4 at 0.8866 0.6953 0.9585; neighbours 1 As at 1.67 Å, 1 Sc at 2.05 Å
O ×4 at 0.4908 0.4641 0.8564; neighbours 1 As at 1.68 Å, 1 Sc at 2.02 Å, 2 Rb at 2.88–3.16 Å
O ×4 at 0.8875 0.3009 0.0155; neighbours 1 As at 1.68 Å, 1 Sc at 2.10 Å, 2 Rb at 2.98–3.02 Å
O ×4 at 0.9847 0.9842 0.1210; neighbours 1 As at 1.68 Å, 1 Sc at 2.04 Å, 2 Rb at 2.85–3.05 Å
F ×4 at 0.7750 0.9687 0.1098; neighbours 2 Sc at 2.05–2.10 Å, 2 Rb at 2.89–3.16 Å
F ×4 at 0.7254 0.5382 0.3609; neighbours 2 Sc at 2.07 Å, 2 Rb at 2.87–3.25 Å
Volume 129.4 Å³ per formula unit, formation energy -2.774 eV/atom

### Nb2Cr
Space group Fd-3m (No. 227), 24 atoms in the conventional cell, origin choice 2
Cell: a = 7.518 Å
Nb ×16 at 0.2500 0.7500 0.5000; neighbours 6 Nb at 2.66 Å, 6 Cr at 3.12 Å
Cr ×8 at 0.1250 0.6250 0.1250; neighbours 12 Nb at 3.12 Å, 4 Cr at 3.26 Å
Volume 53.1 Å³ per formula unit, formation energy 0.592 eV/atom
Same arrangement of atoms: NdRh2, SrIr2, LuAl2, LuFe2

### YbZn2Ga2
Space group I4/mmm (No. 139), 10 atoms in the conventional cell
Cell: a = 4.127 Å, c = 10.826 Å
Yb ×2 at 0.5000 0.5000 0.5000; neighbours 8 Ga at 3.16 Å, 8 Zn at 3.40 Å, 4 Yb at 4.13 Å
Zn ×4 at 0.5000 0.0000 0.7500; neighbours 4 Ga at 2.54 Å, 4 Zn at 2.92 Å, 4 Yb at 3.40 Å
Ga ×4 at 0.5000 0.5000 0.8871; neighbours 1 Ga at 2.44 Å, 4 Zn at 2.54 Å, 4 Yb at 3.16 Å
Volume 92.2 Å³ per formula unit, formation energy -0.409 eV/atom
Same arrangement of atoms: EuZn2Ge2, UPt2Si2, DyMn2Si2, UMn2Si2

---

ZnTiO3 polymorphs (±7 meV/atom)

A) Pnma, 49.1 Å³ per formula unit, relative energy 66 meV/atom; a = 5.191 Å, b = 7.461 Å, c = 5.074 Å
   Ti (0.500, 0.000, 0.500): 6 O at 1.93–1.98 Å
   Zn (0.539, 0.250, 0.000): 4 O at 2.02–2.15 Å
   O (0.062, 0.750, 0.884): 2 Ti at 1.98 Å, 2 Zn at 2.02–2.15 Å
   O (0.817, 0.438, 0.678): 2 Ti at 1.93–1.95 Å, 1 Zn at 2.03 Å
B) I4mm, 71.2 Å³ per formula unit, relative energy 104 meV/atom; a = 3.740 Å, c = 10.182 Å
   Ti (0.500, 0.500, 0.021): 5 O at 1.69–1.98 Å
   Zn (0.000, 0.000, 0.873): 5 O at 1.89–2.06 Å
   O (0.500, 0.500, 0.187): 1 Ti at 1.69 Å, 1 Zn at 1.89 Å
   O (0.500, 0.000, 0.959): 2 Ti at 1.98 Å, 2 Zn at 2.06 Å
C) R-3, 51.2 Å³ per formula unit, relative energy 0 meV/atom; a = 5.060 Å, c = 13.854 Å
   Ti (0.667, 0.333, 0.480): 6 O at 1.87–2.07 Å
   Zn (0.000, 0.000, 0.361): 6 O at 2.02–2.23 Å
   O (0.017, 0.372, 0.421): 2 Ti at 1.87–2.07 Å, 2 Zn at 2.02–2.23 Å